Relaxed crystal structures (calculated, machine-learned potential, ±0.05 eV per atom)

Pb
Space group P6_3/mmc (No. 194), 4 atoms in the conventional cell
Cell: a = 3.465 Å, c = 11.346 Å
Pb ×2 at 0.0000 0.0000 0.0000
Pb ×2 at 0.3333 0.6667 0.2500
Volume 29.5 Å³ per formula unit, formation energy 0.00 eV per formula unit

Sr2VWO6
Space group Fm-3m (No. 225), 40 atoms in the conventional cell
Cell: a = 7.843 Å
Sr ×8 at 0.7500 0.2500 0.7500
V ×4 at 0.5000 0.5000 0.0000
W ×4 at 0.0000 0.0000 0.5000
O ×24 at 0.7531 0.0000 0.5000
Volume 120.6 Å³ per formula unit, formation energy -28.93 eV per formula unit

Li2Ni2H24C6N12O15
Space group P1 (No. 1), 61 atoms in the conventional cell
Cell: a = 4.950 Å, b = 9.397 Å, c = 10.939 Å, α = 87.60 °, β = 87.81 °, γ = 89.84 °
Li: neighbours 4 O at 1.89–1.97 Å
Ni: neighbours 3 O at 2.03–2.06 Å, 3 N at 2.08 Å
H: neighbours 0 to 1 N at 1.02 Å, 0 to 1 O at 0.97 Å
C: neighbours 2 O at 1.26–1.28 Å, 1 N at 1.36–1.38 Å
N: neighbours 1 to 2 H at 1.02 Å, 0 to 1 C at 1.36–1.38 Å, 1 N at 1.40 Å, 0 to 1 Ni at 2.08 Å
O: neighbours 0 to 1 C at 1.26–1.28 Å, 0 to 1 Li at 1.89–1.97 Å, 0 to 2 H at 0.97 Å, 0 to 1 Ni at 2.03–2.06 Å
Volume 508.0 Å³ per formula unit, formation energy -46.54 eV per formula unit

* * *

Relaxed crystal structures (±1.2 kcal/mol per atom)

### Li2Mn3NbO8
Space group C2/m (No. 12), 28 atoms in the conventional cell
Cell: a = 10.762 Å, b = 5.714 Å, c = 5.827 Å, β = 122.53 °
Li ×4 at 0.6354 0.5000 0.8868; neighbours 4 O at 1.99–2.03 Å
Mn ×4 at 0.7500 0.2500 0.5000; neighbours 6 O at 1.90–2.27 Å
Mn ×2 at 0.5000 0.0000 0.5000; neighbours 6 O at 1.94–2.21 Å
Nb ×2 at 0.0000 0.5000 0.0000; neighbours 6 O at 1.96–2.05 Å
O ×4 at 0.7579 0.5000 0.2935; neighbours 3 Mn at 1.90–2.21 Å, 1 Li at 2.00 Å
O ×8 at 0.5001 0.7729 0.7474; neighbours 2 Mn at 1.94–2.27 Å, 1 Nb at 1.96 Å, 1 Li at 1.99 Å
O ×4 at 0.7751 0.5000 0.7528; neighbours 2 Mn at 1.96 Å, 1 Li at 2.03 Å, 1 Nb at 2.05 Å
Volume 151.1 Å³ per formula unit, formation energy -746 kcal/mol

---

### NaPdN
Space group P-6m2 (No. 187), 3 atoms in the conventional cell
Cell: a = 4.278 Å, c = 3.706 Å
Na ×1 at 0.6667 0.3333 0.5000; neighbours 3 N at 2.47 Å
Pd ×1 at 0.3333 0.6667 0.0000; neighbours 2 N at 1.85 Å
N ×1 at 0.3333 0.6667 0.5000; neighbours 2 Pd at 1.85 Å, 3 Na at 2.47 Å
Volume 58.7 Å³ per formula unit, formation energy 30 kcal/mol

---

### CrFe2Se4
Space group Cm (No. 8), 14 atoms in the conventional cell
Cell: a = 13.045 Å, b = 3.605 Å, c = 6.287 Å, β = 117.54 °
Cr ×2 at 0.2415 0.0000 0.2168; neighbours 6 Se at 2.49–2.58 Å
Fe ×2 at 0.0028 0.5000 0.4963; neighbours 6 Se at 2.50–2.62 Å
Fe ×2 at 0.2587 0.5000 0.7918; neighbours 6 Se at 2.47–2.63 Å
Se ×2 at 0.1351 0.0000 0.4693; neighbours 1 Cr at 2.55 Å, 4 Fe at 2.55–2.63 Å
Se ×2 at 0.3635 0.5000 0.5220; neighbours 2 Cr at 2.58 Å, 3 Fe at 2.62 Å
Se ×2 at 0.1153 0.5000 0.9526; neighbours 2 Cr at 2.49 Å, 2 Fe at 2.50–2.55 Å
Se ×2 at 0.3833 0.0000 0.0512; neighbours 3 Fe at 2.47–2.50 Å, 1 Cr at 2.51 Å
Volume 131.1 Å³ per formula unit, formation energy -73 kcal/mol

---

### Mg9Si5
Space group P1 (No. 1), 28 atoms in the conventional cell
Cell: a = 5.127 Å, b = 8.774 Å, c = 12.740 Å, α = 84.89 °, β = 82.40 °, γ = 86.06 °
Mg ×1 at 0.9746 0.8908 0.3568; neighbours 5 Si at 2.68–2.83 Å, 7 Mg at 3.14–3.45 Å
Mg ×1 at 0.4626 0.8395 0.5170; neighbours 5 Si at 2.79–2.92 Å, 7 Mg at 3.06–3.51 Å
Mg ×1 at 0.5379 0.7012 0.2641; neighbours 5 Si at 2.59–2.94 Å, 7 Mg at 3.07–3.51 Å
Mg ×1 at 0.2697 0.1922 0.4403; neighbours 3 Si at 2.62–2.77 Å, 6 Mg at 2.95–3.45 Å
Mg ×1 at 0.0089 0.5234 0.3775; neighbours 4 Si at 2.64–2.86 Å, 7 Mg at 2.99–3.51 Å
Mg ×1 at 0.3665 0.4653 0.5460; neighbours 3 Si at 2.61–2.89 Å, 6 Mg at 2.95–3.33 Å
Mg ×1 at 0.4414 0.8668 0.7734; neighbours 4 Si at 2.71–2.92 Å, 6 Mg at 2.89–3.28 Å
Mg ×1 at 0.9246 0.5629 0.0157; neighbours 3 Si at 2.72–2.81 Å, 7 Mg at 3.02–3.46 Å
Mg ×1 at 0.7592 0.1364 0.8474; neighbours 4 Si at 2.72–3.12 Å, 7 Mg at 3.07–3.26 Å
Mg ×1 at 0.2240 0.1895 0.9899; neighbours 4 Si at 2.71–2.84 Å, 6 Mg at 3.11–3.46 Å
Mg ×1 at 0.5142 0.4714 0.8710; neighbours 3 Si at 2.71–2.94 Å, 7 Mg at 2.99–3.41 Å
Mg ×1 at 0.3785 0.7690 0.9971; neighbours 4 Si at 2.72–3.02 Å, 7 Mg at 2.89–3.48 Å
Mg ×1 at 0.0770 0.5988 0.7500; neighbours 5 Si at 2.67–3.01 Å, 7 Mg at 2.99–3.44 Å
Mg ×1 at 0.8339 0.2154 0.2316; neighbours 4 Si at 2.66–3.14 Å, 5 Mg at 3.16–3.46 Å
Mg ×1 at 0.8537 0.3248 0.6270; neighbours 3 Si at 2.73–2.79 Å, 7 Mg at 2.98–3.51 Å
Mg ×1 at 0.7847 0.9569 0.0767; neighbours 5 Si at 2.74–2.91 Å, 6 Mg at 3.07–3.44 Å
Mg ×1 at 0.9678 0.9712 0.6480; neighbours 4 Si at 2.73–3.07 Å, 7 Mg at 3.06–3.44 Å
Mg ×1 at 0.3556 0.4296 0.1614; neighbours 3 Si at 2.65–2.81 Å, 8 Mg at 3.07–3.48 Å
Si ×1 at 0.2281 0.2606 0.7678; neighbours 1 Si at 2.44 Å, 6 Mg at 2.74–3.12 Å
Si ×1 at 0.4756 0.1136 0.6296; neighbours 1 Si at 2.44 Å, 6 Mg at 2.71–2.94 Å
Si ×1 at 0.9693 0.7154 0.5404; neighbours 1 Si at 2.45 Å, 7 Mg at 2.68–2.89 Å
Si ×1 at 0.0530 0.7065 0.1838; neighbours 1 Si at 2.52 Å, 8 Mg at 2.71–2.85 Å
Si ×1 at 0.9148 0.8334 0.8796; neighbours 9 Mg at 2.73–3.07 Å
Si ×1 at 0.4800 0.9910 0.3085; neighbours 1 Si at 2.42 Å, 6 Mg at 2.62–2.86 Å
Si ×1 at 0.7093 0.2866 0.0274; neighbours 8 Mg at 2.65–2.91 Å
Si ×1 at 0.2606 0.9610 0.1549; neighbours 2 Si at 2.42–2.52 Å, 7 Mg at 2.72–3.14 Å
Si ×1 at 0.5535 0.4206 0.3478; neighbours 7 Mg at 2.59–2.86 Å
Si ×1 at 0.6209 0.6056 0.6697; neighbours 1 Si at 2.45 Å, 7 Mg at 2.61–2.85 Å
Volume 282.4 Å³ per formula unit, formation energy 4 kcal/mol